Crystal structures (calculated, from a machine-learned potential, ±0.03 eV/atom)

### Mg14CdNiO16
Space group Pmmm (No. 47), 32 atoms in the conventional cell
Cell: a = 4.231 Å, b = 8.451 Å, c = 8.455 Å
Mg ×1 at 0.5000 0.0000 0.0000
Mg ×1 at 0.5000 0.0000 0.5000
Mg ×2 at 0.0000 0.5000 0.2440
Mg ×2 at 0.0000 0.0000 0.2493
Mg ×2 at 0.0000 0.7494 0.0000
Mg ×2 at 0.0000 0.7550 0.5000
Mg ×4 at 0.5000 0.7519 0.2470
Cd ×1 at 0.5000 0.5000 0.5000
Ni ×1 at 0.5000 0.5000 0.0000
O ×2 at 0.5000 0.7531 0.0000
O ×2 at 0.5000 0.7643 0.5000
O ×4 at 0.0000 0.7491 0.2502
O ×1 at 0.0000 0.5000 0.0000
O ×1 at 0.0000 0.5000 0.5000
O ×1 at 0.0000 0.0000 0.0000
O ×1 at 0.0000 0.0000 0.5000
O ×2 at 0.5000 0.5000 0.2363
O ×2 at 0.5000 0.0000 0.2474
Volume 302.3 Å³ per formula unit, formation energy -2.868 eV/atom

### KNdHfSnO6
Space group F-43m (No. 216), 40 atoms in the conventional cell
Cell: a = 8.092 Å
K ×4 at 0.0000 0.0000 0.0000
Nd ×4 at 0.5000 0.5000 0.5000
Hf ×4 at 0.2500 0.7500 0.2500
Sn ×4 at 0.2500 0.7500 0.7500
O ×24 at 0.0016 0.7500 0.7500
Volume 132.5 Å³ per formula unit, formation energy -2.895 eV/atom
Same arrangement of atoms: BaSrTbSbO6, KLaEuSbO6, CaEuGaHfO6, SrEuFeZrO6